# Bond lengths by coordination number (calculated, from a machine-learned potential)

bond	neighbours	average length, median (Å)	average length, middle 80% (Å)	crystals	example
As(III)–I	6	2.82	2.82–2.82	8	Cs2RbAsI6


# Lowest-energy products of mixtures of solids, 0 K

BI3 + IrI3: no products of lower energy found
Dy2Te3 + Li2Te: no products of lower energy found
PdTe2 + 2 Eu ⟶ Pd + 2 EuTe   -159 ± 4 kcal/mol
BiCl3 + Pd: no products of lower energy found
SnBr4 + AcBr3: no products of lower energy found
3 Ag2O + 2 Al ⟶ 6 Ag + Al2O3   -378 ± 5 kcal/mol


BI3 + TlI: no products of lower energy found
Na2O + Lu2O3 → 2 NaLuO2   -110 ± 13 kJ/mol
WBr4 + GdBr3: no products of lower energy found
DyN + 2 Zr → Dy + Zr2N   -25 ± 30 kJ/mol


2 BI3 + 3 Zn -> 2 B + 3 ZnI2   -572 ± 20 kJ/mol
3 CoS + 2 Er -> 3 Co + Er2S3   -908 ± 30 kJ/mol
OsSe2 + Lu2Se3: no products of lower energy found
MnSe + As2Se3: no products of lower energy found
4 RuBr3 + 3 Th -> 4 Ru + 3 ThBr4   -2286 ± 40 kJ/mol
BI3 + AcI3: no products of lower energy found


BI3 + KI: no products of lower energy found

2 WO3 + 3 Pu = 2 W + 3 PuO2
Formation energies (kcal/mol): WO3 -203.4; Pu 0.0; W 0.0; PuO2 -249.5.
ΔE = 2×(0.0) + 3×(-249.5) − 2×(-203.4) − 3×(0.0) ≈ -342 ± 5 kcal/mol

RbBr + 2 BaBr2 = RbBa2Br5
Formation energies (kcal/mol): RbBr -93; BaBr2 -179; RbBa2Br5 -451.
ΔE = 1×(-451) − 1×(-93) − 2×(-179) = 0 ± 1.3 kcal/mol

3 CdCl2 + 2 Tm = 3 Cd + 2 TmCl3
Formation energies (kcal/mol): CdCl2 -94.2; Tm 0.0; Cd 0.0; TmCl3 -239.7.
ΔE = 3×(0.0) + 2×(-239.7) − 3×(-94.2) − 2×(0.0) ≈ -197 ± 5 kcal/mol

Np2S5 + 2 Mn = 2 MnS + Np2S3
Formation energies (kcal/mol): Np2S5 -251.8; Mn 0.0; MnS -52.2; Np2S3 -236.2.
ΔE = 2×(-52.2) + 1×(-236.2) − 1×(-251.8) − 2×(0.0) ≈ -89 ± 18 kcal/mol

TcCl4 + 2 Mn = Tc + 2 MnCl2
Formation energies (kcal/mol): TcCl4 -93; Mn 0; Tc 0; MnCl2 -118.
ΔE = 1×(0) + 2×(-118) − 1×(-93) − 2×(0) = -143 ± 3 kcal/mol


BI3 + 3 Rb ⟶ B + 3 RbI
Formation energies (kcal/mol): BI3 -10; Rb 0; B 0; RbI -80.
ΔE = 1×(0) + 3×(-80) − 1×(-10) − 3×(0) = -230 ± 3 kcal/mol

CaTe + ZnTe: no products of lower energy found

Nd2Se3 + Ni: no products of lower energy found